Crystal structures (computed, from a machine-learned potential, ±1.2 kcal/mol per atom)

PdN2S6
Space group P2_1/c (No. 14), 36 atoms in the conventional cell
Cell: a = 11.410 Å, b = 8.904 Å, c = 7.583 Å, β = 100.86 °
Pd ×4 at 0.7525 0.4328 0.8549; neighbours 4 S at 2.27–2.31 Å
S ×4 at 0.6995 0.6791 0.8944; neighbours 1 S at 2.02 Å, 1 Pd at 2.31 Å
S ×4 at 0.1592 0.2051 0.1592; neighbours 1 N at 1.56 Å, 1 S at 2.02 Å
S ×4 at 0.9271 0.9957 0.2790; neighbours 1 N at 1.62 Å, 1 Pd at 2.27 Å
S ×4 at 0.5682 0.1399 0.4072; neighbours 1 S at 2.01 Å, 1 Pd at 2.30 Å
S ×4 at 0.5780 0.3655 0.4003; neighbours 1 N at 1.56 Å, 1 S at 2.01 Å
S ×4 at 0.8114 0.3095 0.3382; neighbours 1 N at 1.62 Å, 1 Pd at 2.27 Å
N ×4 at 0.7025 0.0819 0.8674; neighbours 2 S at 1.56–1.62 Å
N ×4 at 0.0632 0.3141 0.2078; neighbours 2 S at 1.56–1.62 Å
Volume 189.1 Å³ per formula unit, formation energy 50 kcal/mol

PdN4S4
Space group P2_1/c (No. 14), 36 atoms in the conventional cell
Cell: a = 9.406 Å, b = 11.313 Å, c = 6.319 Å, β = 107.15 °
Pd ×4 at 0.7521 0.6369 0.3060; neighbours 2 N at 2.00–2.04 Å, 2 S at 2.27 Å
S ×4 at 0.6165 0.4676 0.2549; neighbours 1 N at 1.63 Å, 1 Pd at 2.27 Å
S ×4 at 0.9741 0.5481 0.3429; neighbours 1 N at 1.68 Å, 1 S at 2.19 Å, 1 Pd at 2.27 Å
S ×4 at 0.0334 0.7841 0.4147; neighbours 2 N at 1.51–1.60 Å
S ×4 at 0.4174 0.6501 0.1860; neighbours 2 N at 1.51–1.63 Å
N ×4 at 0.1031 0.6549 0.4187; neighbours 2 S at 1.60–1.68 Å
N ×4 at 0.8661 0.7928 0.3637; neighbours 1 S at 1.51 Å, 1 Pd at 2.04 Å
N ×4 at 0.5582 0.7231 0.2484; neighbours 1 S at 1.51 Å, 1 Pd at 2.00 Å
N ×4 at 0.4430 0.5073 0.1917; neighbours 2 S at 1.63 Å
Volume 160.6 Å³ per formula unit, formation energy 145 kcal/mol

PdSiN2
Space group Pbca (No. 61), 64 atoms in the conventional cell
Cell: a = 5.251 Å, b = 10.427 Å, c = 12.576 Å
Si ×8 at 0.7375 0.0199 0.1942; neighbours 4 N at 1.72–1.77 Å
Si ×8 at 0.6577 0.2758 0.0700; neighbours 4 N at 1.71–1.75 Å
Pd ×8 at 0.7525 0.0302 0.4469; neighbours 4 N at 2.06–2.22 Å
Pd ×8 at 0.6038 0.2626 0.3281; neighbours 4 N at 2.09–2.29 Å
N ×8 at 0.5845 0.4800 0.3039; neighbours 2 Si at 1.72–1.74 Å, 2 Pd at 2.06–2.29 Å
N ×8 at 0.4575 0.3024 0.4852; neighbours 2 Si at 1.71–1.74 Å, 2 Pd at 2.16–2.22 Å
N ×8 at 0.5908 0.4379 0.0935; neighbours 2 Si at 1.75–1.77 Å, 2 Pd at 2.06–2.11 Å
N ×8 at 0.7263 0.1870 0.1828; neighbours 2 Si at 1.73–1.75 Å, 2 Pd at 2.09–2.14 Å
Volume 43.0 Å³ per formula unit, formation energy -23 kcal/mol

* * *

Sr2PdN2
Space group I4/mmm (No. 139), 10 atoms in the conventional cell
Cell: a = 3.802 Å, c = 12.932 Å
Sr ×4 at 0.0000 0.0000 0.1495; neighbours 5 N at 2.61–2.69 Å
Pd ×2 at 0.5000 0.5000 0.0000; neighbours 2 N at 1.93 Å
N ×4 at 0.5000 0.5000 0.1489; neighbours 1 Pd at 1.93 Å, 5 Sr at 2.61–2.69 Å
Volume 93.5 Å³ per formula unit, formation energy -49 kcal/mol
Same arrangement of atoms: Ca2CoN2, Ca2PdN2, Sr2NiN2, Ba2CdN2

Pd2Zr4N
Space group Fd-3m (No. 227), 112 atoms in the conventional cell, origin choice 2
Cell: a = 12.401 Å
Zr ×16 at 0.0000 0.7500 0.7500; neighbours 6 Pd at 2.73 Å, 6 Zr at 3.25 Å
Zr ×48 at 0.8750 0.3750 0.6937; neighbours 2 N at 2.30 Å, 4 Pd at 2.83–3.25 Å, 6 Zr at 3.18–3.25 Å
Pd ×32 at 0.7857 0.4643 0.4643; neighbours 9 Zr at 2.73–3.25 Å, 3 Pd at 3.13 Å
N ×16 at 0.0000 0.2500 0.7500; neighbours 6 Zr at 2.30 Å
Volume 119.2 Å³ per formula unit, formation energy -161 kcal/mol
Same arrangement of atoms: Pd2Zr4O

PrN
Space group Fm-3m (No. 225), 8 atoms in the conventional cell
Cell: a = 5.135 Å
Pr ×4 at 0.0000 0.0000 0.5000; neighbours 6 N at 2.57 Å
N ×4 at 0.5000 0.5000 0.0000; neighbours 6 Pr at 2.57 Å
Volume 33.9 Å³ per formula unit, formation energy -71 kcal/mol
Same arrangement of atoms: CaTe, AuN, PbSb, CeS

PrN
Space group F-43m (No. 216), 8 atoms in the conventional cell
Cell: a = 5.473 Å
Pr ×4 at 0.2500 0.2500 0.2500; neighbours 4 N at 2.37 Å
N ×4 at 0.5000 0.5000 0.5000; neighbours 4 Pr at 2.37 Å
Volume 41.0 Å³ per formula unit, formation energy -61 kcal/mol
Same arrangement of atoms: GdO, GaP, AlBi, ZnTe